Mixtures of solids and their lowest-energy products at 0 K (calculated)

HgI2 + GeI4: no products of lower energy found

2 SbF5 + Tc ⟶ 2 SbF3 + TcF4
Formation energies (eV): SbF5 -13.96; Tc 0.00; SbF3 -9.67; TcF4 -10.17.
ΔE = 2×(-9.67) + 1×(-10.17) − 2×(-13.96) − 1×(0.00) = -1.59 ± 0.3 eV

Gd2Se3 + 2 Cs ⟶ Cs2Se + 2 GdSe
Formation energies (eV): Gd2Se3 -10.82; Cs 0.00; Cs2Se -3.88; GdSe -4.11.
ΔE = 1×(-3.88) + 2×(-4.11) − 1×(-10.82) − 2×(0.00) = -1.28 ± 0.3 eV

* * *

2 As2Se3 + 3 Mo -> 4 As + 3 MoSe2   -5.46 ± 0.5 eV
WBr6 + TaBr5: no products of lower energy found
Cs2S + Fe: no products of lower energy found